Crystal structures (calculated, from a machine-learned potential, ±3 kJ/mol per atom)

OsN5ICl2O
Space group P1 (No. 1), 10 atoms in the conventional cell
Cell: a = 5.484 Å, b = 5.594 Å, c = 6.737 Å, α = 80.58 °, β = 79.73 °, γ = 84.00 °
Os ×1 at 0.1069 0.1295 0.0432
I ×1 at 0.1845 0.2007 0.6317
N ×1 at 0.7679 0.7375 0.2377
N ×1 at 0.6494 0.5893 0.8861
N ×1 at 0.1716 0.3696 0.1587
N ×1 at 0.2958 0.8800 0.1159
N ×1 at 0.7919 0.0636 0.1290
Cl ×1 at 0.1859 0.7011 0.6285
Cl ×1 at 0.6876 0.1831 0.6230
O ×1 at 0.7280 0.7151 0.4076
Volume 200.0 Å³ per formula unit, formation energy 1318 kJ/mol

V5P6O22
Space group P-1 (No. 2), 66 atoms in the conventional cell
Cell: a = 6.577 Å, b = 10.324 Å, c = 12.533 Å, α = 104.02 °, β = 90.18 °, γ = 90.04 °
V ×1 at 0.5000 0.5000 0.0000
V ×2 at 0.7591 0.2128 0.8625
V ×1 at 0.0000 0.0000 0.0000
V ×2 at 0.7566 0.7113 0.8618
V ×2 at 0.9919 0.1959 0.6681
V ×2 at 0.5077 0.6963 0.6670
P ×2 at 0.2638 0.2200 0.9127
P ×2 at 0.2401 0.7233 0.9110
P ×2 at 0.6155 0.4245 0.7401
P ×2 at 0.8898 0.9256 0.7404
P ×2 at 0.3007 0.4048 0.5804
P ×2 at 0.8014 0.0976 0.4190
O ×2 at 0.2053 0.1387 0.0000
O ×2 at 0.2950 0.3566 0.0051
O ×2 at 0.2860 0.6340 0.9923
O ×2 at 0.2119 0.8611 0.9948
O ×2 at 0.4537 0.1728 0.8535
O ×2 at 0.0836 0.2305 0.8388
O ×2 at 0.4755 0.4434 0.8372
O ×2 at 0.8094 0.0571 0.7224
O ×2 at 0.0453 0.6777 0.8475
O ×2 at 0.4231 0.7258 0.8360
O ×2 at 0.7874 0.3318 0.7510
O ×2 at 0.0314 0.9496 0.8370
O ×2 at 0.6913 0.5616 0.7279
O ×2 at 0.1953 0.0525 0.6149
O ×2 at 0.7225 0.8279 0.7569
O ×2 at 0.1292 0.3423 0.6294
O ×2 at 0.5053 0.3566 0.6307
O ×2 at 0.8219 0.1564 0.5405
O ×2 at 0.3000 0.5551 0.6142
O ×2 at 0.3752 0.8439 0.6311
O ×2 at 0.9984 0.8503 0.6328
O ×2 at 0.6787 0.6526 0.5418
Volume 412.8 Å³ per formula unit, formation energy -8061 kJ/mol